Relaxed crystal structure (calculated, ±0.05 eV per atom)

### GdRu2
Space group Fd-3m (No. 227), 24 atoms in the conventional cell
Cell: a = 7.528 Å
Gd ×8; neighbours 12 Ru at 3.12 Å, 4 Gd at 3.26 Å
Ru ×16; neighbours 6 Ru at 2.66 Å, 6 Gd at 3.12 Å
Volume 53.3 Å³ per formula unit, formation energy -0.59 eV per formula unit
Same arrangement of atoms: ErCo2, LaAl2, ScAl2, HoIr2

---

Relaxed crystal structures (±5 kJ/mol per atom)

GdRu2Si2
Space group I4/mmm (No. 139), 10 atoms in the conventional cell
Cell: a = 4.164 Å, c = 9.534 Å
Gd ×2 at 0.5000 0.5000 0.5000; neighbours 8 Ru at 3.16 Å, 10 Si at 3.20–3.50 Å, 4 Gd at 4.16 Å
Si ×4 at 0.5000 0.5000 0.8672; neighbours 4 Ru at 2.36 Å, 1 Si at 2.53 Å, 5 Gd at 3.20–3.50 Å
Ru ×4 at 0.0000 0.5000 0.7500; neighbours 4 Si at 2.36 Å, 4 Ru at 2.94 Å, 4 Gd at 3.16 Å
Volume 82.6 Å³ per formula unit, formation energy −427 kJ/mol

---

GdRuSi
Space group P4/nmm (No. 129), 6 atoms in the conventional cell, origin choice 2
Cell: a = 4.185 Å, c = 6.591 Å
Gd ×2 at 0.2500 0.2500 0.6776; neighbours 4 Ru at 2.98 Å, 6 Si at 3.10–3.34 Å, 8 Gd at 3.77–4.19 Å
Si ×2 at 0.2500 0.2500 0.1846; neighbours 4 Ru at 2.42 Å, 6 Gd at 3.10–3.34 Å
Ru ×2 at 0.7500 0.2500 0.0000; neighbours 4 Si at 2.42 Å, 4 Ru at 2.96 Å, 4 Gd at 2.98 Å
Volume 57.7 Å³ per formula unit, formation energy −231 kJ/mol